Crystal structures (calculated, from a machine-learned potential, ±0.7 kcal/mol per atom)

Na30Ca16Nb8Si15S21O144
Space group P1 (No. 1), 234 atoms in the conventional cell
Cell: a = 8.900 Å, b = 15.582 Å, c = 23.171 Å, α = 89.64 °, β = 89.80 °, γ = 89.26 °
Na: neighbours 4 to 8 O at 2.20–3.05 Å
Ca: neighbours 6 to 8 O at 2.16–3.14 Å
Nb: neighbours 6 O at 1.83–2.27 Å
Si: neighbours 4 O at 1.56–1.73 Å
S: neighbours 4 O at 1.44–1.54 Å
O: neighbours 0 to 1 Si at 1.56–1.73 Å, 0 to 2 Ca at 2.16–3.14 Å, 0 to 3 Na at 2.20–3.05 Å, 0 to 1 Nb at 1.83–2.27 Å, 0 to 1 S at 1.44–1.54 Å
Volume 3213.1 Å³ per formula unit, formation energy -13439 kcal/mol

MgSc2O4
Space group P2_1/c (No. 14), 28 atoms in the conventional cell
Cell: a = 3.138 Å, b = 10.989 Å, c = 9.180 Å, β = 94.59 °
Mg ×4 at 0.9826 0.1500 0.2227; neighbours 4 O at 1.96–2.12 Å
Sc ×4 at 0.7519 0.6075 0.5800; neighbours 6 O at 2.05–2.19 Å
Sc ×4 at 0.7300 0.1164 0.5690; neighbours 6 O at 2.05–2.21 Å
O ×4 at 0.7543 0.6792 0.7859; neighbours 3 Sc at 2.05–2.21 Å, 1 Mg at 2.05 Å
O ×4 at 0.7147 0.9817 0.8701; neighbours 1 Mg at 1.96 Å, 3 Sc at 2.09–2.19 Å
O ×4 at 0.7634 0.2955 0.5076; neighbours 3 Sc at 2.05–2.07 Å, 1 Mg at 2.12 Å
O ×4 at 0.7998 0.9196 0.5802; neighbours 1 Mg at 2.03 Å, 3 Sc at 2.11–2.18 Å
Volume 78.9 Å³ per formula unit, formation energy -579 kcal/mol

---

Reaction energies between solids at 0 K

NiO + 3 BaO ⟶ Ba3NiO4   -0.06 ± 0.13 eV
WO2 + SnO2 ⟶ SnWO4   0.19 ± 0.1 eV
ThO2 + 2 Nb2O5 ⟶ ThNb4O12   0.48 ± 0.3 eV
2 PtO2 + Sc2O3 ⟶ Sc2Pt2O7   -0.78 ± 0.18 eV

---

Al2O3 with oxides of the lanthanides (±20 kJ/mol)

| element | reaction | reaction energy per formula unit formed (kJ/mol) |
| --- | --- | --- |
| La | 2 La2O3 + Al2O3 = La4Al2O9 | -94 |
| Ce | 2 Ce2O3 + Al2O3 = Ce4Al2O9 | -72 |
| Nd | 2 Nd2O3 + Al2O3 = Nd4Al2O9 | -57 |
| Sm | 2 Sm2O3 + Al2O3 = Sm4Al2O9 | -42 |
| Eu | 2 Eu2O3 + Al2O3 = Eu4Al2O9 | -29 |
| Tb | 2 Tb2O3 + Al2O3 = Tb4Al2O9 | -17 |
| Dy | 2 Dy2O3 + Al2O3 = Dy4Al2O9 | -13 |
| Ho | 2 Ho2O3 + Al2O3 = Ho4Al2O9 | -9 |
| Tm | 2 Tm2O3 + Al2O3 = Tm4Al2O9 | 1 |
| Lu | 2 Lu2O3 + Al2O3 = Lu4Al2O9 | 26 |

---

Ga2O3 with oxides of the alkaline earth metals (±0.4 eV)

element  reaction                     energy per formula unit of product (eV)
Ca       5 CaO + 3 Ga2O3 = Ca5Ga6O14  -1.32
Sr       5 SrO + 3 Ga2O3 = Sr5Ga6O14  -2.88
Ba       5 BaO + 3 Ga2O3 = Ba5Ga6O14  -3.43